Crystal structures (computed, ±0.03 eV/atom)

### LiVPO4
Space group P31c (No. 159), 42 atoms in the conventional cell
Cell: a = 7.263 Å, c = 9.692 Å
Li ×6 at 0.1959 0.9438 0.2553; neighbours 4 O at 1.89–1.99 Å
V ×6 at 0.0568 0.5660 0.4749; neighbours 6 O at 2.07–2.70 Å
P ×2 at 0.3333 0.6667 0.1763; neighbours 4 O at 1.52–1.59 Å
P ×2 at 0.0000 0.0000 0.0053; neighbours 4 O at 1.53–1.55 Å
P ×2 at 0.3333 0.6667 0.7648; neighbours 4 O at 1.52–1.57 Å
O ×6 at 0.1118 0.8803 0.4498; neighbours 1 P at 1.55 Å, 1 Li at 1.96 Å, 2 V at 2.13–2.70 Å
O ×6 at 0.1644 0.7168 0.1267; neighbours 1 P at 1.52 Å, 1 Li at 1.99 Å, 1 V at 2.14 Å
O ×6 at 0.3721 0.8820 0.8124; neighbours 1 P at 1.52 Å, 1 Li at 1.94 Å, 1 V at 2.07 Å
O ×2 at 0.3333 0.6667 0.3398; neighbours 1 P at 1.59 Å, 3 V at 2.19 Å
O ×2 at 0.0000 0.0000 0.1632; neighbours 1 P at 1.53 Å, 3 Li at 1.89 Å
O ×2 at 0.3333 0.6667 0.6033; neighbours 1 P at 1.57 Å, 3 V at 2.16 Å
Volume 73.8 Å³ per formula unit, formation energy −2.494 eV/atom

### Li3VP2O8
Space group P2_1/c (No. 14), 112 atoms in the conventional cell
Cell: a = 8.865 Å, b = 9.044 Å, c = 16.901 Å, β = 118.74 °
Li ×4 at 0.4492 0.4086 0.5539; neighbours 4 O at 1.88–1.98 Å
Li ×4 at 0.1240 0.9483 0.1994; neighbours 4 O at 2.02–2.28 Å
Li ×4 at 0.0326 0.6782 0.2431; neighbours 5 O at 1.99–2.32 Å
Li ×4 at 0.8588 0.9688 0.9894; neighbours 4 O at 1.84–2.03 Å
Li ×4 at 0.4252 0.9643 0.7587; neighbours 3 O at 1.89–1.98 Å
Li ×4 at 0.7250 0.5471 0.9554; neighbours 5 O at 1.98–2.18 Å
V ×4 at 0.5210 0.7966 0.6049; neighbours 6 O at 1.96–2.17 Å
V ×4 at 0.0418 0.4157 0.1374; neighbours 6 O at 1.92–2.16 Å
P ×4 at 0.7124 0.7825 0.8214; neighbours 4 O at 1.50–1.56 Å
P ×4 at 0.2415 0.4085 0.3598; neighbours 4 O at 1.50–1.56 Å
P ×4 at 0.3416 0.8695 0.3992; neighbours 4 O at 1.52–1.55 Å
P ×4 at 0.8941 0.2890 0.9303; neighbours 4 O at 1.52–1.56 Å
O ×4 at 0.5242 0.0147 0.5905; neighbours 1 P at 1.53 Å, 1 Li at 1.98 Å, 1 V at 1.99 Å
O ×4 at 0.0899 0.6274 0.1458; neighbours 1 P at 1.56 Å, 1 V at 1.95 Å, 1 Li at 1.99 Å
O ×4 at 0.2519 0.8020 0.3054; neighbours 1 P at 1.52 Å, 2 Li at 2.04–2.07 Å
O ×4 at 0.9201 0.1237 0.9229; neighbours 1 P at 1.53 Å, 3 Li at 1.99–2.03 Å
O ×4 at 0.0312 0.3556 0.0191; neighbours 1 P at 1.53 Å, 1 V at 2.03 Å, 1 Li at 2.18 Å
O ×4 at 0.5754 0.8435 0.7308; neighbours 1 P at 1.53 Å, 1 Li at 1.95 Å, 1 V at 1.99 Å
O ×4 at 0.4419 0.7539 0.4744; neighbours 1 P at 1.55 Å, 1 Li at 1.94 Å, 1 V at 2.00 Å
O ×4 at 0.5845 0.5652 0.6398; neighbours 1 P at 1.56 Å, 2 Li at 1.97 Å, 1 V at 2.17 Å
O ×4 at 0.1062 0.1953 0.1705; neighbours 1 P at 1.56 Å, 1 V at 2.07 Å, 2 Li at 2.28–2.32 Å
O ×4 at 0.0819 0.4599 0.2717; neighbours 1 P at 1.55 Å, 2 Li at 2.03–2.11 Å, 1 V at 2.16 Å
O ×4 at 0.6878 0.8588 0.8932; neighbours 1 P at 1.50 Å, 2 Li at 1.88 Å
O ×4 at 0.7020 0.6123 0.8261; neighbours 1 P at 1.55 Å, 2 Li at 1.89–2.18 Å, 1 V at 2.06 Å
O ×4 at 0.2500 0.4805 0.4416; neighbours 1 P at 1.50 Å, 2 Li at 1.84–1.98 Å
O ×4 at 0.2351 0.2370 0.3622; neighbours 1 P at 1.55 Å, 1 V at 1.98 Å, 1 Li at 2.24 Å
O ×4 at 0.2030 0.9402 0.4183; neighbours 1 P at 1.55 Å, 1 V at 1.92 Å, 1 Li at 2.14 Å
O ×4 at 0.7170 0.3233 0.9190; neighbours 1 P at 1.52 Å, 1 V at 1.96 Å, 1 Li at 2.11 Å
Volume 148.5 Å³ per formula unit, formation energy −2.610 eV/atom

### Li3V3P8O29
Space group P1 (No. 1), 86 atoms in the conventional cell
Cell: a = 9.471 Å, b = 9.488 Å, c = 14.130 Å, α = 81.87 °, β = 85.24 °, γ = 61.12 °
Li: neighbours 4 O at 1.81–2.32 Å
V: neighbours 6 O at 1.73–2.03 Å
P: neighbours 4 O at 1.45–1.61 Å
O: neighbours 1 to 2 P at 1.45–1.61 Å, 0 to 2 Li at 1.81–2.32 Å, 0 to 1 V at 1.73–2.03 Å
Volume 550.3 Å³ per formula unit, formation energy −2.356 eV/atom

### Li4V3P8O29
Space group P1 (No. 1), 88 atoms in the conventional cell
Cell: a = 9.492 Å, b = 9.507 Å, c = 14.183 Å, α = 89.77 °, β = 88.25 °, γ = 60.29 °
Li: neighbours 4 O at 1.83–2.33 Å
V: neighbours 6 O at 1.75–2.02 Å
P: neighbours 4 O at 1.46–1.61 Å
O: neighbours 1 to 2 P at 1.46–1.61 Å, 0 to 2 Li at 1.83–2.33 Å, 0 to 1 V at 1.75–2.02 Å
Volume 555.5 Å³ per formula unit, formation energy −2.423 eV/atom

Crystal structures (±3 kJ/mol per atom)

### Li3V3P8O29
Space group P1 (No. 1), 86 atoms in the conventional cell
Cell: a = 9.502 Å, b = 9.504 Å, c = 13.905 Å, α = 85.40 °, β = 85.76 °, γ = 60.93 °
Li: neighbours 4 O at 1.85–2.19 Å
V: neighbours 6 O at 1.71–2.02 Å
P: neighbours 4 O at 1.45–1.64 Å
O: neighbours 1 to 2 P at 1.45–1.64 Å, 0 to 2 Li at 1.85–2.19 Å, 0 to 1 V at 1.71–2.02 Å
Volume 546.6 Å³ per formula unit, formation energy -9765 kJ/mol

---

### Li6V3P8O29
Space group P1 (No. 1), 92 atoms in the conventional cell
Cell: a = 9.602 Å, b = 9.604 Å, c = 13.777 Å, α = 89.73 °, β = 89.87 °, γ = 60.04 °
Li: neighbours 4 O at 1.89–2.33 Å
V: neighbours 6 O at 1.79–2.02 Å
P: neighbours 4 O at 1.47–1.61 Å
O: neighbours 1 to 2 P at 1.47–1.61 Å, 0 to 2 Li at 1.89–2.33 Å, 0 to 1 V at 1.79–2.02 Å
Volume 550.3 Å³ per formula unit, formation energy -11247 kJ/mol

---

### Li8V3P8O29
Space group P1 (No. 1), 96 atoms in the conventional cell
Cell: a = 9.602 Å, b = 9.624 Å, c = 13.624 Å, α = 89.41 °, β = 89.79 °, γ = 60.41 °
Li: neighbours 4 to 6 O at 1.83–2.37 Å
V: neighbours 6 O at 1.79–2.05 Å
P: neighbours 4 O at 1.48–1.60 Å
O: neighbours 1 to 2 P at 1.48–1.60 Å, 0 to 3 Li at 1.83–2.37 Å, 0 to 1 V at 1.79–2.05 Å
Volume 547.4 Å³ per formula unit, formation energy -12068 kJ/mol

---

### Li6V3P8O29
Space group P3c1 (No. 158), 92 atoms in the conventional cell
Cell: a = 9.657 Å, c = 13.927 Å
Li ×6 at 0.5755 0.0052 0.0654
Li ×2 at 0.3333 0.6667 0.3838
Li ×2 at 0.0000 0.0000 0.5979
Li ×2 at 0.6667 0.3333 0.0343
V ×6 at 0.2318 0.3374 0.2461
P ×6 at 0.5739 0.0095 0.8456
P ×2 at 0.3333 0.6667 0.1225
P ×6 at 0.3612 0.2476 0.6639
P ×2 at 0.0000 0.0000 0.3627
O ×6 at 0.6486 0.1348 0.5941
O ×6 at 0.5859 0.0026 0.3235
O ×6 at 0.5470 0.8397 0.8239
O ×6 at 0.4806 0.8192 0.1624
O ×2 at 0.3333 0.6667 0.0159
O ×6 at 0.4260 0.2980 0.7704
O ×6 at 0.4306 0.3610 0.9418
O ×6 at 0.3191 0.2458 0.1552
O ×6 at 0.2038 0.2506 0.6592
O ×6 at 0.1323 0.1582 0.3176
O ×2 at 0.0000 0.0000 0.9677
Volume 562.4 Å³ per formula unit, formation energy -11220 kJ/mol